Relaxed crystal structures (calculated, ±0.04 eV/atom)

### CaGd4O7
Space group P-1 (No. 2), 48 atoms in the conventional cell
Cell: a = 7.180 Å, b = 9.113 Å, c = 11.542 Å, α = 72.11 °, β = 80.93 °, γ = 89.94 °
Ca ×2 at 0.7106 0.9322 0.1597; neighbours 5 O at 2.20–2.49 Å
Ca ×2 at 0.8893 0.6745 0.4379; neighbours 6 O at 2.24–2.58 Å
Gd ×2 at 0.9806 0.2835 0.0718; neighbours 7 O at 2.29–2.52 Å
Gd ×2 at 0.4835 0.2845 0.0709; neighbours 7 O at 2.29–2.51 Å
Gd ×2 at 0.1879 0.5046 0.2389; neighbours 7 O at 2.23–3.21 Å
Gd ×2 at 0.6913 0.5086 0.2368; neighbours 7 O at 2.24–3.23 Å
Gd ×2 at 0.2110 0.9360 0.1551; neighbours 5 O at 2.15–2.39 Å
Gd ×2 at 0.9077 0.1325 0.3751; neighbours 7 O at 2.26–2.66 Å
Gd ×2 at 0.4054 0.1334 0.3732; neighbours 7 O at 2.25–2.73 Å
Gd ×2 at 0.3904 0.6736 0.4386; neighbours 6 O at 2.21–2.49 Å
O ×2 at 0.7489 0.8197 0.0036; neighbours 1 Ca at 2.31 Å, 4 Gd at 2.32–3.23 Å
O ×2 at 0.2472 0.8164 0.0087; neighbours 4 Gd at 2.26–3.21 Å, 1 Ca at 2.49 Å
O ×2 at 0.9507 0.0273 0.2159; neighbours 3 Gd at 2.15–2.40 Å, 1 Ca at 2.20 Å
O ×2 at 0.4409 0.0247 0.2173; neighbours 3 Gd at 2.15–2.44 Å, 1 Ca at 2.20 Å
O ×2 at 0.9729 0.5250 0.1143; neighbours 4 Gd at 2.24–2.40 Å
O ×2 at 0.4691 0.5246 0.1150; neighbours 4 Gd at 2.25–2.39 Å
O ×2 at 0.1939 0.2638 0.2296; neighbours 5 Gd at 2.23–2.52 Å
O ×2 at 0.6913 0.2639 0.2275; neighbours 5 Gd at 2.27–2.52 Å
O ×2 at 0.6649 0.7072 0.3132; neighbours 2 Gd at 2.21–2.24 Å, 2 Ca at 2.24–2.29 Å
O ×2 at 0.1775 0.7105 0.3105; neighbours 3 Gd at 2.25–2.27 Å, 1 Ca at 2.30 Å
O ×2 at 0.8930 0.4134 0.3988; neighbours 4 Gd at 2.49–2.66 Å, 2 Ca at 2.55–2.58 Å
O ×2 at 0.4059 0.4201 0.4014; neighbours 5 Gd at 2.48–2.73 Å, 1 Ca at 2.54 Å
O ×2 at 0.1272 0.1165 0.4983; neighbours 1 Ca at 2.24 Å, 3 Gd at 2.25–2.28 Å
O ×2 at 0.6225 0.1188 0.5007; neighbours 4 Gd at 2.21–2.30 Å
Volume 177.2 Å³ per formula unit, formation energy -3.684 eV/atom

---

### CaGdThP3O12
Space group P1 (No. 1), 72 atoms in the conventional cell
Cell: a = 6.353 Å, b = 6.647 Å, c = 20.614 Å, α = 89.63 °, β = 89.37 °, γ = 76.17 °
Ca: neighbours 9 to 10 O at 2.37–3.07 Å
Gd: neighbours 9 to 10 O at 2.33–3.15 Å
Th: neighbours 10 O at 2.34–3.26 Å
P: neighbours 4 O at 1.51–1.56 Å
O: neighbours 1 P at 1.51–1.56 Å, 0 to 2 Gd at 2.33–3.15 Å, 0 to 2 Ca at 2.37–3.07 Å, 0 to 2 Th at 2.34–3.26 Å
Volume 211.3 Å³ per formula unit, formation energy -3.341 eV/atom

---

### Ca2GdSbO6
Space group Fm-3m (No. 225), 40 atoms in the conventional cell
Cell: a = 8.267 Å
Ca ×8 at 0.2500 0.7500 0.7500; neighbours 12 O at 2.93 Å
Gd ×4 at 0.5000 0.0000 0.5000; neighbours 6 O at 2.19 Å
Sb ×4 at 0.5000 0.0000 0.0000; neighbours 6 O at 1.94 Å
O ×24 at 0.2647 0.5000 0.5000; neighbours 1 Sb at 1.94 Å, 1 Gd at 2.19 Å, 4 Ca at 2.93 Å
Volume 141.2 Å³ per formula unit, formation energy -2.777 eV/atom
Same arrangement of atoms: Ba2LuReO6, K2NaScF6, Cs2TlBiCl6, Cs2AgAsCl6

Relaxed crystal structures (±1.2 kcal/mol per atom)

SrCaGdSbO6
Space group F-43m (No. 216), 40 atoms in the conventional cell
Cell: a = 8.300 Å
Sr ×4 at 0.5000 0.5000 0.5000; neighbours 12 O at 2.94 Å
Ca ×4 at 0.0000 0.0000 0.0000; neighbours 12 O at 2.94 Å
Gd ×4 at 0.2500 0.2500 0.7500; neighbours 6 O at 2.20 Å
Sb ×4 at 0.2500 0.7500 0.7500; neighbours 6 O at 1.95 Å
O ×24 at 0.2500 0.7500 0.9851; neighbours 1 Sb at 1.95 Å, 1 Gd at 2.20 Å, 2 Ca at 2.94 Å, 2 Sr at 2.94 Å
Volume 143.0 Å³ per formula unit, formation energy -658 kcal/mol

Ca2GdTaO6
Space group P2_1/c (No. 14), 20 atoms in the conventional cell
Cell: a = 5.594 Å, b = 5.842 Å, c = 9.821 Å, β = 124.74 °
Ca ×4 at 0.2308 0.9456 0.2455; neighbours 8 O at 2.32–2.97 Å
Gd ×2 at 0.0000 0.0000 0.5000; neighbours 6 O at 2.25–2.29 Å
Ta ×2 at 0.5000 0.5000 0.5000; neighbours 6 O at 1.98–2.00 Å
O ×4 at 0.1564 0.6802 0.4456; neighbours 1 Ta at 1.98 Å, 1 Gd at 2.25 Å, 3 Ca at 2.34–2.83 Å
O ×4 at 0.3848 0.5533 0.2689; neighbours 1 Ta at 2.00 Å, 1 Gd at 2.29 Å, 2 Ca at 2.32–2.41 Å
O ×4 at 0.7436 0.7162 0.0691; neighbours 1 Ta at 2.00 Å, 1 Gd at 2.29 Å, 3 Ca at 2.35–2.97 Å
Volume 131.9 Å³ per formula unit, formation energy -800 kcal/mol

CaGdPd2
Space group Fm-3m (No. 225), 16 atoms in the conventional cell
Cell: a = 6.985 Å
Ca ×4 at 0.0000 0.0000 0.0000; neighbours 8 Pd at 3.02 Å, 6 Gd at 3.49 Å
Gd ×4 at 0.0000 0.0000 0.5000; neighbours 8 Pd at 3.02 Å, 6 Ca at 3.49 Å
Pd ×8 at 0.2500 0.2500 0.7500; neighbours 4 Gd at 3.02 Å, 4 Ca at 3.02 Å
Volume 85.2 Å³ per formula unit, formation energy -67 kcal/mol